# Crystal structures (calculated, from a machine-learned potential, ±0.04 eV per atom)

### ThSeI2O14
Space group P2_1/c (No. 14), 72 atoms in the conventional cell
Cell: a = 8.212 Å, b = 8.376 Å, c = 18.147 Å, β = 97.36 °
Th ×4 at 0.9076 0.9309 0.3906; neighbours 8 O at 2.26–2.77 Å
Se ×4 at 0.0149 0.8091 0.2012; neighbours 4 O at 1.60–1.65 Å
I ×4 at 0.3208 0.7669 0.4890; neighbours 5 O at 1.75–2.32 Å
I ×4 at 0.2235 0.2891 0.4651; neighbours 4 O at 1.79–2.36 Å
O ×4 at 0.1083 0.7555 0.4482; neighbours 1 I at 1.81 Å, 1 Th at 2.35 Å
O ×4 at 0.2921 0.8921 0.5660; neighbours 1 I at 1.79 Å, 1 Th at 2.42 Å
O ×4 at 0.3490 0.5642 0.5139; neighbours 1 I at 1.76 Å
O ×4 at 0.1014 0.1007 0.4580; neighbours 1 I at 1.87 Å, 2 Th at 2.36–2.77 Å
O ×4 at 0.2510 0.2661 0.5661; neighbours 1 I at 1.83 Å, 1 Th at 2.30 Å
O ×4 at 0.4180 0.2150 0.4459; neighbours 2 I at 1.79–2.32 Å
O ×4 at 0.0153 0.8304 0.2916; neighbours 1 Se at 1.65 Å, 1 Th at 2.26 Å
O ×4 at 0.1194 0.6433 0.1924; neighbours 1 Se at 1.65 Å, 1 Th at 2.32 Å
O ×4 at 0.0908 0.9564 0.1614; neighbours 1 Se at 1.60 Å
O ×4 at 0.8228 0.7730 0.1660; neighbours 1 Se at 1.65 Å, 1 I at 2.36 Å
O ×4 at 0.6182 0.9207 0.2948; neighbours 1 O at 1.28 Å, 1 Th at 2.76 Å
O ×4 at 0.5604 0.7844 0.2720; neighbours 2 O at 1.25–1.28 Å
O ×4 at 0.6527 0.6669 0.2862; neighbours 1 O at 1.25 Å
O ×4 at 0.4101 0.8512 0.4154; neighbours 1 I at 1.75 Å
Volume 309.5 Å³ per formula unit, formation energy -14.57 eV per formula unit

### Sm2IO2
Space group C2/m (No. 12), 20 atoms in the conventional cell
Cell: a = 12.588 Å, b = 4.070 Å, c = 9.723 Å, β = 118.28 °
Sm ×4 at 0.9697 0.0000 0.7049; neighbours 3 O at 2.39–2.40 Å, 5 I at 3.45–3.60 Å
Sm ×4 at 0.3468 0.0000 0.9549; neighbours 5 O at 2.27–2.35 Å, 3 I at 3.51–4.15 Å
I ×4 at 0.8268 0.5000 0.3689; neighbours 8 Sm at 3.45–4.15 Å
O ×4 at 0.0379 0.5000 0.1687; neighbours 4 Sm at 2.28–2.40 Å
O ×4 at 0.8445 0.0000 0.0573; neighbours 4 Sm at 2.27–2.39 Å
Volume 109.7 Å³ per formula unit, formation energy -15.51 eV per formula unit

### SmIO
Space group P4/nmm (No. 129), 6 atoms in the conventional cell, origin choice 2
Cell: a = 3.985 Å, c = 9.132 Å
Sm ×2 at 0.2500 0.2500 0.1249; neighbours 4 O at 2.30 Å, 5 I at 3.37–4.13 Å
I ×2 at 0.2500 0.2500 0.6726; neighbours 5 Sm at 3.37–4.13 Å
O ×2 at 0.2500 0.7500 0.0000; neighbours 4 Sm at 2.30 Å
Volume 72.5 Å³ per formula unit, formation energy -9.00 eV per formula unit

# Crystal structures (±0.7 kcal/mol per atom)

SmIO9
Space group P2_1/c (No. 14), 44 atoms in the conventional cell
Cell: a = 6.793 Å, b = 8.565 Å, c = 11.387 Å, β = 121.28 °
Sm ×4 at 0.2488 0.1019 0.4880; neighbours 9 O at 2.28–3.16 Å
I ×4 at 0.5532 0.3191 0.7649; neighbours 6 O at 1.82–2.03 Å
O ×4 at 0.8463 0.3993 0.8951; neighbours 1 I at 1.89 Å, 2 Sm at 2.36–2.47 Å
O ×4 at 0.4987 0.5138 0.6504; neighbours 1 O at 1.42 Å, 1 I at 2.03 Å
O ×4 at 0.6225 0.2415 0.6415; neighbours 1 I at 1.82 Å, 1 Sm at 2.51 Å
O ×4 at 0.1415 0.3866 0.4222; neighbours 1 O at 1.27 Å, 1 Sm at 2.54 Å
O ×4 at 0.9482 0.9366 0.1997; neighbours 2 O at 1.26 Å, 1 Sm at 3.16 Å
O ×4 at 0.5305 0.9141 0.6178; neighbours 1 I at 1.89 Å, 2 Sm at 2.35–2.36 Å
O ×4 at 0.7390 0.7429 0.8386; neighbours 1 I at 1.82 Å, 1 Sm at 2.28 Å
O ×4 at 0.3237 0.6238 0.6241; neighbours 1 O at 1.42 Å, 1 I at 2.00 Å
O ×4 at 0.9967 0.5792 0.2858; neighbours 1 O at 1.26 Å, 1 Sm at 2.67 Å
Volume 141.6 Å³ per formula unit, formation energy -182 kcal/mol

SmI3O10
Space group P2_1 (No. 4), 28 atoms in the conventional cell
Cell: a = 7.391 Å, b = 6.545 Å, c = 9.722 Å, β = 109.16 °
Sm ×2 at 0.7530 0.0088 0.6913; neighbours 8 O at 2.33–2.50 Å
I ×2 at 0.5248 0.4855 0.7309; neighbours 3 O at 1.79–1.83 Å
I ×2 at 0.1676 0.0268 0.5423; neighbours 3 O at 1.80 Å
I ×2 at 0.8773 0.1481 0.0963; neighbours 3 O at 1.79–1.81 Å
O ×2 at 0.6992 0.3680 0.6588; neighbours 1 I at 1.83 Å, 1 Sm at 2.39 Å
O ×2 at 0.6557 0.7187 0.7875; neighbours 1 I at 1.79 Å, 1 Sm at 2.33 Å
O ×2 at 0.3530 0.5632 0.5609; neighbours 1 I at 1.80 Å, 1 Sm at 2.34 Å
O ×2 at 0.0407 0.1435 0.6526; neighbours 1 I at 1.81 Å, 1 Sm at 2.44 Å
O ×2 at 0.4092 0.1006 0.6451; neighbours 1 I at 1.80 Å, 1 Sm at 2.50 Å
O ×2 at 0.1066 0.2207 0.4010; neighbours 1 I at 1.81 Å, 1 Sm at 2.46 Å
O ×2 at 0.9835 0.3981 0.1030; neighbours 1 I at 1.81 Å, 1 Sm at 2.40 Å
O ×2 at 0.7050 0.2009 0.1843; neighbours 1 I at 1.79 Å
O ×2 at 0.7259 0.1589 0.9084; neighbours 1 I at 1.80 Å, 1 Sm at 2.40 Å
O ×2 at 0.6785 0.6987 0.0555
Volume 222.1 Å³ per formula unit, formation energy -269 kcal/mol

SmI3O9
Space group P2_1/c (No. 14), 52 atoms in the conventional cell
Cell: a = 7.156 Å, b = 8.483 Å, c = 13.397 Å, β = 99.88 °
Sm ×4 at 0.6740 0.7466 0.6447; neighbours 8 O at 2.29–2.56 Å
I ×4 at 0.6690 0.2885 0.1131; neighbours 3 O at 1.80 Å
I ×4 at 0.8299 0.0388 0.3599; neighbours 3 O at 1.78–1.81 Å
I ×4 at 0.2292 0.0171 0.1079; neighbours 3 O at 1.80–1.82 Å
O ×4 at 0.0280 0.1691 0.3706; neighbours 1 I at 1.78 Å, 1 Sm at 2.29 Å
O ×4 at 0.2611 0.2055 0.1730; neighbours 1 I at 1.82 Å, 1 Sm at 2.44 Å
O ×4 at 0.6481 0.3130 0.8262; neighbours 1 I at 1.81 Å, 1 Sm at 2.47 Å
O ×4 at 0.3377 0.5323 0.8147; neighbours 1 I at 1.81 Å, 1 Sm at 2.49 Å
O ×4 at 0.8424 0.5316 0.7341; neighbours 1 I at 1.80 Å, 1 Sm at 2.39 Å
O ×4 at 0.1776 0.4281 0.4766; neighbours 1 I at 1.80 Å, 1 Sm at 2.56 Å
O ×4 at 0.4771 0.9743 0.1126; neighbours 1 I at 1.80 Å, 1 Sm at 2.34 Å
O ×4 at 0.8621 0.1704 0.5470; neighbours 1 I at 1.80 Å
O ×4 at 0.4683 0.3298 0.0158; neighbours 1 I at 1.80 Å, 1 Sm at 2.33 Å
Volume 200.3 Å³ per formula unit, formation energy -326 kcal/mol

SmIO
Space group R-3m (No. 166), 18 atoms in the conventional cell
Cell: a = 3.974 Å, c = 32.259 Å
Sm ×6 at 0.3333 0.6667 0.8778; neighbours 4 O at 2.30–2.36 Å, 3 I at 3.17 Å
I ×6 at 0.6667 0.3333 0.9456; neighbours 3 Sm at 3.17 Å
O ×6 at 0.3333 0.6667 0.8065; neighbours 4 Sm at 2.30–2.36 Å
Volume 73.5 Å³ per formula unit, formation energy -201 kcal/mol

SrI2O6
Space group P2_1 (No. 4), 18 atoms in the conventional cell
Cell: a = 6.416 Å, b = 3.999 Å, c = 10.853 Å, β = 93.05 °
Sr ×2 at 0.7142 0.5845 0.2469; neighbours 9 O at 2.43–3.26 Å
I ×2 at 0.7775 0.4602 0.8932; neighbours 3 O at 1.80 Å
I ×2 at 0.7701 0.9230 0.5668; neighbours 3 O at 1.80 Å
O ×2 at 0.0103 0.1536 0.5927; neighbours 1 I at 1.81 Å, 1 Sr at 2.43 Å
O ×2 at 0.9487 0.6776 0.7933; neighbours 1 I at 1.81 Å, 2 Sr at 2.76–3.26 Å
O ×2 at 0.8269 0.6985 0.0328; neighbours 1 I at 1.80 Å, 1 Sr at 2.51 Å
O ×2 at 0.6705 0.1137 0.4242; neighbours 1 I at 1.81 Å, 2 Sr at 2.72–2.88 Å
O ×2 at 0.4830 0.1167 0.1466; neighbours 1 I at 1.82 Å, 2 Sr at 2.59–2.78 Å
O ×2 at 0.3683 0.6631 0.3235; neighbours 1 I at 1.80 Å, 1 Sr at 2.43 Å
Volume 139.0 Å³ per formula unit, formation energy -239 kcal/mol

SrI2O6
Space group P2_1/c (No. 14), 36 atoms in the conventional cell
Cell: a = 7.337 Å, b = 11.490 Å, c = 8.926 Å, β = 126.71 °
Sr ×4 at 0.2574 0.0946 0.2657; neighbours 8 O at 2.47–2.84 Å
I ×4 at 0.1984 0.7834 0.2438; neighbours 3 O at 1.79 Å
I ×4 at 0.7498 0.9251 0.2806; neighbours 3 O at 1.80–1.82 Å
O ×4 at 0.3964 0.8896 0.4097; neighbours 1 I at 1.79 Å, 2 Sr at 2.47–2.58 Å
O ×4 at 0.1144 0.0924 0.4709; neighbours 1 I at 1.82 Å, 1 Sr at 2.60 Å
O ×4 at 0.0037 0.3914 0.4171; neighbours 1 I at 1.80 Å, 2 Sr at 2.50–2.84 Å
O ×4 at 0.0626 0.7425 0.3503; neighbours 1 I at 1.80 Å, 1 Sr at 2.56 Å
O ×4 at 0.4314 0.2987 0.3097; neighbours 1 I at 1.80 Å, 1 Sr at 2.59 Å
O ×4 at 0.4524 0.5409 0.2914; neighbours 1 I at 1.80 Å, 1 Sr at 2.54 Å
Volume 150.8 Å³ per formula unit, formation energy -247 kcal/mol